# Relaxed crystal structure (computed, ±5 kJ/mol per atom)

### ZrAgB
Space group F-43m (No. 216), 12 atoms in the conventional cell
Cell: a = 6.029 Å
Zr ×4; neighbours 4 B at 2.61 Å, 4 Ag at 2.61 Å, 12 Zr at 4.26 Å
Ag ×4; neighbours 4 Zr at 2.61 Å
B ×4; neighbours 4 Zr at 2.61 Å
Volume 54.8 Å³ per formula unit, formation energy 264 kJ/mol
Same arrangement of atoms: ZrNiGe